# Crystal structures (calculated, ±0.7 kcal/mol per atom)

CsPr2Cl7
Space group Pnma (No. 62), 80 atoms in the conventional cell
Cell: a = 14.800 Å, b = 9.570 Å, c = 16.605 Å
Cs ×4 at 0.9180 0.7500 0.3933; neighbours 9 Cl at 3.21–3.77 Å
Cs ×4 at 0.5778 0.7500 0.4238; neighbours 11 Cl at 3.46–4.51 Å
Pr ×8 at 0.7459 0.5271 0.1562; neighbours 8 Cl at 2.75–2.91 Å
Pr ×4 at 0.7119 0.7500 0.9355; neighbours 8 Cl at 2.68–3.06 Å
Pr ×4 at 0.5147 0.7500 0.7444; neighbours 9 Cl at 2.79–3.55 Å
Cl ×8 at 0.9187 0.0726 0.1182; neighbours 2 Pr at 2.80–2.87 Å, 2 Cs at 3.65–3.95 Å
Cl ×8 at 0.7723 0.5259 0.4898; neighbours 2 Pr at 2.80–2.82 Å, 2 Cs at 3.44–3.75 Å
Cl ×4 at 0.8044 0.7500 0.6533; neighbours 3 Pr at 2.75–3.55 Å
Cl ×4 at 0.7462 0.7500 0.2662; neighbours 2 Pr at 2.81 Å, 2 Cs at 3.30–3.61 Å
Cl ×8 at 0.8316 0.0738 0.3000; neighbours 3 Pr at 2.87–2.98 Å, 1 Cs at 3.69 Å
Cl ×8 at 0.5697 0.5115 0.2261; neighbours 2 Pr at 2.84–2.86 Å, 2 Cs at 3.77–4.00 Å
Cl ×4 at 0.5243 0.7500 0.9155; neighbours 2 Pr at 2.80–2.84 Å, 1 Cs at 3.54 Å
Cl ×4 at 0.8783 0.7500 0.8712; neighbours 2 Pr at 2.68–2.79 Å, 1 Cs at 4.51 Å
Cl ×4 at 0.8440 0.7500 0.0768; neighbours 3 Pr at 2.90–3.06 Å, 1 Cs at 3.46 Å
Cl ×4 at 0.6342 0.7500 0.0904; neighbours 3 Pr at 2.82–2.91 Å, 1 Cs at 3.21 Å
Volume 294.0 Å³ per formula unit, formation energy -609 kcal/mol

Cs3PrCl6
Space group Fm-3m (No. 225), 40 atoms in the conventional cell
Cell: a = 11.792 Å
Cs ×4 at 0.0000 0.0000 0.5000; neighbours 6 Cl at 3.19 Å
Cs ×8 at 0.7500 0.7500 0.2500; neighbours 12 Cl at 4.18 Å
Pr ×4 at 0.0000 0.5000 0.5000; neighbours 6 Cl at 2.70 Å
Cl ×24 at 0.7294 0.0000 0.5000; neighbours 1 Pr at 2.70 Å, 5 Cs at 3.19–4.18 Å
Volume 409.9 Å³ per formula unit, formation energy -555 kcal/mol
Same arrangement of atoms: K3AlBr6, Rb3AsBr6, Cs3GaI6, K3EuF6

Cs2RbPrCl6
Space group Fm-3m (No. 225), 40 atoms in the conventional cell
Cell: a = 11.483 Å
Cs ×8 at 0.2500 0.7500 0.7500; neighbours 12 Cl at 4.06 Å
Rb ×4 at 0.5000 0.5000 0.0000; neighbours 6 Cl at 3.04 Å
Pr ×4 at 0.5000 0.0000 0.0000; neighbours 6 Cl at 2.70 Å
Cl ×24 at 0.2354 0.5000 0.0000; neighbours 1 Pr at 2.70 Å, 1 Rb at 3.04 Å, 4 Cs at 4.06 Å
Volume 378.5 Å³ per formula unit, formation energy -561 kcal/mol
Same arrangement of atoms: Ca2ZrNbO6, K2HgCrF6, Sr2InOsO6, Ba2MnTeO6

Cs2PtCl4
Space group Cmcm (No. 63), 28 atoms in the conventional cell
Cell: a = 10.329 Å, b = 10.337 Å, c = 9.255 Å
Cs ×8 at 0.7528 0.7496 0.7500; neighbours 8 Cl at 3.48 Å
Pt ×4 at 0.5000 0.5000 0.5000; neighbours 4 Cl at 2.31 Å
Cl ×8 at 0.0000 0.7764 0.4963; neighbours 1 Pt at 2.31 Å, 4 Cs at 3.48 Å
Cl ×8 at 0.7238 0.5000 0.0000; neighbours 1 Pt at 2.31 Å, 4 Cs at 3.48 Å
Volume 247.0 Å³ per formula unit, formation energy -257 kcal/mol


# Crystal structures (±0.03 eV/atom)

### Cs2RbSbCl6
Space group Fm-3m (No. 225), 40 atoms in the conventional cell
Cell: a = 11.284 Å
Cs ×8 at 0.2500 0.7500 0.7500
Rb ×4 at 0.5000 0.0000 0.5000
Sb ×4 at 0.0000 0.0000 0.5000
Cl ×24 at 0.2321 0.0000 0.5000
Volume 359.2 Å³ per formula unit, formation energy -1.773 eV/atom
Same arrangement of atoms: Cs2TlSbI6, Pb2YbNbO6, K2NiHgF6, Cs2YAuCl6

### CsRb2ScCl6
Space group Fm-3m (No. 225), 40 atoms in the conventional cell
Cell: a = 11.266 Å
Cs ×4 at 0.0000 0.0000 0.0000
Rb ×8 at 0.2500 0.2500 0.2500
Sc ×4 at 0.0000 0.0000 0.5000
Cl ×24 at 0.2190 0.0000 0.5000
Volume 357.5 Å³ per formula unit, formation energy -2.318 eV/atom
Same arrangement of atoms: K2NaGaF6, Sr2SmSbO6, K2NaGaCl6, Rb2HgCrF6